## Crystal structures of BiSi2O6 (computed, from a machine-learned potential, ±7 meV/atom)

a) Pbca, 120.9 Å³ per formula unit, energy above the lowest 84 meV/atom; a = 5.104 Å, b = 19.441 Å, c = 9.749 Å
   Si: 4 O at 1.61–1.64 Å
   Bi: 4 O at 2.03–2.16 Å
   O: 1 to 2 Si at 1.61–1.64 Å, 0 to 1 Bi at 2.03–2.16 Å
b) C2, 117.6 Å³ per formula unit, energy above the lowest 0 meV/atom; a = 9.877 Å, b = 9.406 Å, c = 5.369 Å, β = 109.4 °
   Si: 4 O at 1.58–1.66 Å
   Bi: 6 O at 2.05–2.56 Å
   O: 1 to 2 Si at 1.58–1.66 Å, 0 to 2 Bi at 2.05–2.56 Å

---

## Crystal structures of BiTa7O19

1) P6_322, 334.6 Å³ per formula unit, energy above the lowest 10 meV/atom
   Ta: 7 O at 1.90–2.43 Å
   Ta: 6 O at 2.00 Å
   Bi: 8 O at 2.41–2.74 Å
   O: 3 Ta at 1.98–2.43 Å
   O: 2 Ta at 1.90 Å
   O: 2 Ta at 2.00–2.03 Å, 1 Bi at 2.41 Å
   O: 3 Ta at 2.04 Å, 1 Bi at 2.74 Å
   O: 3 Ta at 1.98 Å

2) P-6c2, 332.3 Å³ per formula unit, energy above the lowest 0 meV/atom
   Ta: 6 O at 1.99 Å
   Ta: 7 O at 1.90–2.41 Å
   Bi: 8 O at 2.42–2.66 Å
   O: 3 Ta at 1.99–2.41 Å
   O: 3 Ta at 1.99 Å
   O: 3 Ta at 2.04 Å, 1 Bi at 2.66 Å
   O: 2 Ta at 1.90 Å
   O: 2 Ta at 1.99–2.03 Å, 1 Bi at 2.42 Å

---

## Crystal structures of BiTaO4

a) P-1, 80.7 Å³ per formula unit, relative energy 13 meV/atom; a = 5.561 Å, b = 7.632 Å, c = 7.817 Å, α = 102.7 °, β = 90.2 °, γ = 93.5 °
   Ta: 6 O at 1.88–2.16 Å
   Bi: 7 O at 2.15–2.87 Å
   O: 1 to 2 Ta at 1.88–2.16 Å, 0 to 3 Bi at 2.15–2.87 Å
b) Pnna, 81.9 Å³ per formula unit, relative energy 0 meV/atom; a = 5.629 Å, b = 11.743 Å, c = 4.955 Å
   Ta: 6 O at 1.88–2.09 Å
   Bi: 6 O at 2.12–2.73 Å
   O: 1 to 2 Ta at 1.88–2.09 Å, 1 to 2 Bi at 2.12–2.73 Å